# Numbers of S neighbours of Mg, 698 sites with S alone (calculated)

neighbours  share
2           3%
3           2%
4           64%
5           4%
6           26%
other       1%


# Numbers of Se neighbours of Mg, 168 sites with Se alone

| neighbours | share |
| --- | --- |
| 4 | 43% |
| 6 | 39% |
| 2 | 10% |
| 5 | 7% |
| other | 2% |


# Numbers of Br neighbours of Mn, 20 sites with Br alone

| neighbours | share |
| --- | --- |
| 4 | 20% |
| 6 | 80% |


# Numbers of Cl neighbours of Mn, 53 sites with Cl alone

neighbours: 6, 4, other
share: 94%, 4%, 2%


# Numbers of S neighbours of Mn, 351 sites with S alone

neighbours	share
4	27%
5	3%
6	69%
other	1%


# Numbers of Te neighbours of Mn, 48 sites with Te alone

neighbours,share
4,67%
6,33%